## Crystal structures (calculated, machine-learned potential, ±0.05 eV per atom)

### C2H5NO
Space group R3c (No. 161), 162 atoms in the conventional cell
Cell: a = 11.433 Å, c = 12.755 Å
H ×18 at 0.1507 0.9099 0.0628
H ×18 at 0.9071 0.4193 0.3789
H ×18 at 0.1902 0.4883 0.3961
H ×18 at 0.1078 0.5600 0.4655
H ×18 at 0.5240 0.1532 0.2015
C ×18 at 0.1310 0.4786 0.4661
C ×18 at 0.3380 0.0090 0.1297
N ×18 at 0.2333 0.0015 0.0784
O ×18 at 0.3341 0.9085 0.1714
Volume 80.2 Å³ per formula unit, formation energy -4.01 eV per formula unit

### CH4N4O
Space group P-1 (No. 2), 40 atoms in the conventional cell
Cell: a = 4.546 Å, b = 7.110 Å, c = 11.254 Å, α = 104.00 °, β = 91.95 °, γ = 102.01 °
H ×2 at 0.7719 0.6199 0.0633
H ×2 at 0.2973 0.2286 0.6902
H ×2 at 0.6044 0.1423 0.0905
H ×2 at 0.8702 0.2924 0.0622
H ×2 at 0.9984 0.4535 0.3209
H ×2 at 0.5394 0.7771 0.0754
H ×2 at 0.3253 0.6153 0.4046
H ×2 at 0.1022 0.1507 0.8465
C ×2 at 0.3133 0.5677 0.2179
C ×2 at 0.2205 0.0704 0.3871
N ×2 at 0.2171 0.0173 0.2649
N ×2 at 0.3936 0.3258 0.7712
N ×2 at 0.6148 0.2464 0.3449
N ×2 at 0.2930 0.2658 0.8767
N ×2 at 0.4628 0.2124 0.4394
N ×2 at 0.0145 0.0255 0.5576
N ×2 at 0.4685 0.1296 0.2410
N ×2 at 0.2008 0.5476 0.3227
O ×2 at 0.1767 0.4958 0.1138
O ×2 at 0.7102 0.1780 0.0221
Volume 86.0 Å³ per formula unit, formation energy -1.62 eV per formula unit

### CH3NO2
Space group P2_1 (No. 4), 28 atoms in the conventional cell
Cell: a = 3.557 Å, b = 13.273 Å, c = 4.954 Å, β = 99.09 °
H ×2 at 0.3294 0.7485 0.2444
H ×2 at 0.7707 0.8173 0.9942
H ×2 at 0.2383 0.1929 0.0290
H ×2 at 0.7091 0.8046 0.4495
H ×2 at 0.3078 0.1780 0.5889
H ×2 at 0.4626 0.9950 0.0229
C ×2 at 0.0374 0.9792 0.6147
C ×2 at 0.8081 0.0270 0.3546
N ×2 at 0.8413 0.7520 0.0976
N ×2 at 0.6220 0.7457 0.3166
O ×2 at 0.2634 0.0391 0.7552
O ×2 at 0.5942 0.9623 0.2008
O ×2 at 0.9852 0.8890 0.6632
O ×2 at 0.8307 0.1165 0.3050
Volume 57.7 Å³ per formula unit, formation energy -5.07 eV per formula unit

### CH9N7O3
Space group Pbcm (No. 57), 80 atoms in the conventional cell
Cell: a = 8.315 Å, b = 12.594 Å, c = 6.394 Å
H ×4 at 0.5515 0.1155 0.2500
H ×4 at 0.9573 0.1953 0.2500
H ×4 at 0.6543 0.3876 0.2500
H ×8 at 0.7709 0.0057 0.1210
H ×8 at 0.9905 0.3757 0.1214
H ×8 at 0.3964 0.3207 0.1215
C ×4 at 0.7197 0.2327 0.2500
N ×4 at 0.6710 0.1324 0.2500
N ×4 at 0.8759 0.2553 0.2500
N ×4 at 0.6133 0.3116 0.2500
N ×4 at 0.7871 0.0517 0.2500
N ×4 at 0.9221 0.3623 0.2500
N ×4 at 0.4485 0.2878 0.2500
N ×4 at 0.2409 0.0961 0.2500
O ×4 at 0.3633 0.0373 0.2500
O ×8 at 0.1813 0.1258 0.4190
Volume 167.4 Å³ per formula unit, formation energy -2.27 eV per formula unit

### CH5N5O6
Space group P2_1/c (No. 14), 68 atoms in the conventional cell
Cell: a = 7.984 Å, b = 5.385 Å, c = 15.426 Å, β = 112.16 °
H ×4 at 0.1580 0.0943 0.3966
H ×4 at 0.2551 0.8990 0.3444
H ×4 at 0.8937 0.8734 0.3311
H ×4 at 0.0579 0.6802 0.3888
H ×4 at 0.0887 0.0903 0.2793
C ×4 at 0.3780 0.5415 0.6043
N ×4 at 0.1361 0.9809 0.3394
N ×4 at 0.0062 0.7871 0.3301
N ×4 at 0.5499 0.6022 0.6639
N ×4 at 0.2375 0.7135 0.6045
N ×4 at 0.3339 0.3769 0.5319
O ×4 at 0.1778 0.6897 0.6663
O ×4 at 0.4474 0.2387 0.5207
O ×4 at 0.1697 0.3723 0.4781
O ×4 at 0.6816 0.4754 0.6677
O ×4 at 0.1895 0.8743 0.5443
O ×4 at 0.5650 0.7917 0.7126
Volume 153.6 Å³ per formula unit, formation energy -2.17 eV per formula unit

### CH3N4O
Space group C2/c (No. 15), 72 atoms in the conventional cell
Cell: a = 9.777 Å, b = 11.689 Å, c = 6.683 Å, β = 117.92 °
H ×8 at 0.2915 0.1174 0.7456
H ×8 at 0.5920 0.9469 0.7649
H ×8 at 0.3746 0.2480 0.7319
C ×4 at 0.5000 0.5829 0.7500
C ×4 at 0.5000 0.1057 0.7500
N ×8 at 0.1185 0.0216 0.7651
N ×8 at 0.3803 0.1614 0.7444
N ×4 at 0.5000 0.9917 0.7500
N ×8 at 0.4296 0.4145 0.7412
N ×4 at 0.5000 0.7059 0.7500
O ×8 at 0.6129 0.7543 0.7561
Volume 84.4 Å³ per formula unit, formation energy -0.21 eV per formula unit


## Crystal structures (±1.2 kcal/mol per atom)

### C3H2N2O3
Space group P2_1/c (No. 14), 40 atoms in the conventional cell
Cell: a = 4.921 Å, b = 8.139 Å, c = 11.596 Å, β = 113.04 °
H ×4 at 0.3138 0.8541 0.9043
H ×4 at 0.0852 0.3114 0.9829
C ×4 at 0.0360 0.8653 0.7107
C ×4 at 0.4685 0.7249 0.7839
C ×4 at 0.3211 0.7090 0.6404
N ×4 at 0.0664 0.7958 0.6069
N ×4 at 0.2827 0.8205 0.8151
O ×4 at 0.1682 0.4473 0.7902
O ×4 at 0.7015 0.6641 0.8509
O ×4 at 0.4186 0.6347 0.5746
Volume 106.8 Å³ per formula unit, formation energy -151 kcal/mol

### CH6N6O2
Space group C2/c (No. 15), 120 atoms in the conventional cell
Cell: a = 20.494 Å, b = 4.276 Å, c = 14.927 Å, β = 124.07 °
H ×8 at 0.8138 0.8751 0.4002
H ×8 at 0.9614 0.6570 0.1247
H ×8 at 0.3585 0.4677 0.8446
H ×8 at 0.9876 0.9626 0.3303
H ×8 at 0.4066 0.4710 0.9832
H ×8 at 0.9429 0.6648 0.4054
C ×8 at 0.8209 0.5027 0.0997
N ×8 at 0.0893 0.2169 0.2790
N ×8 at 0.6537 0.6723 0.2807
N ×8 at 0.1038 0.4246 0.3542
N ×8 at 0.7854 0.7252 0.0171
N ×8 at 0.7117 0.8496 0.3567
N ×8 at 0.8683 0.9115 0.4116
O ×8 at 0.9881 0.8163 0.1086
O ×8 at 0.8999 0.6155 0.4152
Volume 135.4 Å³ per formula unit, formation energy -41 kcal/mol